Median bond lengths in relaxed crystals (computed, machine-learned potential)

bond: Ti(II)–O, Ti(II)–O, Ti(II)–O
neighbours: 4, 5, 6
average length, median (Å): 2.02, 1.98, 2.16
average length, middle 80% (Å): 1.93–2.12, 1.91–2.09, 2.00–2.24
crystals: 6, 6, 50
example: CaTiSi4O10, Ba2MgTiO4, CaTi2P2O8